## Crystal structures (calculated, ±0.05 eV per atom)

### KHgBr3O
Space group Cmc2_1 (No. 36), 24 atoms in the conventional cell
Cell: a = 4.334 Å, b = 15.515 Å, c = 9.975 Å
K ×4 at 0.0000 0.2406 0.6704; neighbours 2 O at 2.56 Å, 6 Br at 3.32–3.37 Å
Hg ×4 at 0.5000 0.4992 0.4157; neighbours 2 Br at 2.42 Å
Br ×4 at 0.0000 0.1519 0.3671; neighbours 1 Hg at 2.42 Å, 3 K at 3.32–3.37 Å
Br ×4 at 0.0000 0.1520 0.9738; neighbours 1 Hg at 2.42 Å, 3 K at 3.32–3.36 Å
Br ×4 at 0.0000 0.4615 0.1733; neighbours 1 O at 1.78 Å
O ×4 at 0.5000 0.1529 0.6721; neighbours 1 Br at 1.78 Å, 2 K at 2.56 Å
Volume 167.7 Å³ per formula unit, formation energy -4.65 eV per formula unit

### La2Bi4O9
Space group C2 (No. 5), 30 atoms in the conventional cell
Cell: a = 17.990 Å, b = 4.034 Å, c = 6.897 Å, β = 97.38 °
La ×4 at 0.2555 0.2365 0.2491; neighbours 8 O at 2.44–2.65 Å
Bi ×4 at 0.5843 0.2321 0.3482; neighbours 5 O at 2.10–2.69 Å
Bi ×4 at 0.5760 0.7685 0.8746; neighbours 5 O at 2.13–2.81 Å
O ×4 at 0.3975 0.1741 0.3190; neighbours 3 Bi at 2.20–2.81 Å, 1 La at 2.55 Å
O ×4 at 0.2982 0.2431 0.6117; neighbours 1 Bi at 2.10 Å, 3 La at 2.46–2.52 Å
O ×2 at 0.5000 0.1627 0.0000; neighbours 4 Bi at 2.33–2.69 Å
O ×4 at 0.3931 0.7488 0.7879; neighbours 3 Bi at 2.22–2.34 Å, 1 La at 2.65 Å
O ×4 at 0.6954 0.7335 0.9106; neighbours 1 Bi at 2.13 Å, 3 La at 2.44–2.52 Å
Volume 248.2 Å³ per formula unit, formation energy -30.59 eV per formula unit

### NaEuFe4O12
Space group Amm2 (No. 38), 36 atoms in the conventional cell
Cell: a = 6.896 Å, b = 6.947 Å, c = 8.633 Å
Na ×2 at 0.0000 0.5000 0.5208; neighbours 8 O at 2.36–2.95 Å
Eu ×2 at 0.5000 0.5000 0.0146; neighbours 12 O at 2.29–3.25 Å
Fe ×8 at 0.7536 0.2452 0.7806; neighbours 5 O at 1.68–1.84 Å
O ×8 at 0.7337 0.7746 0.9741; neighbours 1 Fe at 1.68 Å, 1 Na at 2.45 Å, 1 Eu at 2.52 Å
O ×4 at 0.6827 0.5000 0.7757; neighbours 2 Fe at 1.84 Å, 1 Eu at 2.42 Å
O ×4 at 0.8048 0.5000 0.2173; neighbours 2 Fe at 1.82 Å, 1 Eu at 2.73 Å, 1 Na at 2.95 Å
O ×4 at 0.5000 0.6979 0.2267; neighbours 2 Fe at 1.84 Å, 2 Eu at 2.29–3.25 Å
O ×4 at 0.0000 0.3133 0.7493; neighbours 2 Fe at 1.78 Å, 1 Na at 2.36 Å
Volume 206.8 Å³ per formula unit, formation energy -23.20 eV per formula unit

### Er2IrPd
Space group Fm-3m (No. 225), 16 atoms in the conventional cell
Cell: a = 6.787 Å
Er ×8 at 0.2500 0.7500 0.7500; neighbours 4 Ir at 2.94 Å, 4 Pd at 2.94 Å, 6 Er at 3.39 Å
Ir ×4 at 0.5000 0.5000 0.5000; neighbours 8 Er at 2.94 Å, 6 Pd at 3.39 Å
Pd ×4 at 0.0000 0.0000 0.0000; neighbours 8 Er at 2.94 Å, 6 Ir at 3.39 Å
Volume 78.1 Å³ per formula unit, formation energy -3.80 eV per formula unit

## Crystal structures (±1.2 kcal/mol per atom)

CeSe2
Space group P6_3/mmc (No. 194), 6 atoms in the conventional cell
Cell: a = 4.089 Å, c = 12.006 Å
Ce ×2 at 0.6667 0.3333 0.7500; neighbours 6 Se at 2.88 Å
Se ×4 at 0.6667 0.3333 0.3875; neighbours 3 Ce at 2.88 Å
Volume 86.9 Å³ per formula unit, formation energy -100 kcal/mol

---

Na4MnO4
Space group Pc (No. 7), 18 atoms in the conventional cell
Cell: a = 6.723 Å, b = 4.842 Å, c = 10.134 Å, β = 130.80 °
Na ×2 at 0.6486 0.7750 0.6868; neighbours 5 O at 2.30–2.66 Å
Na ×2 at 0.4179 0.2539 0.7307; neighbours 5 O at 2.24–2.59 Å
Na ×2 at 0.1169 0.3495 0.3119; neighbours 4 O at 2.26–2.48 Å
Na ×2 at 0.7265 0.7408 0.0068; neighbours 5 O at 2.28–2.45 Å
Mn ×2 at 0.9973 0.1962 0.9865; neighbours 4 O at 1.75–1.85 Å
O ×2 at 0.7758 0.2435 0.0231; neighbours 1 Mn at 1.77 Å, 5 Na at 2.29–2.45 Å
O ×2 at 0.0273 0.1584 0.4715; neighbours 1 Mn at 1.75 Å, 4 Na at 2.24–2.32 Å
O ×2 at 0.8037 0.7005 0.2608; neighbours 1 Mn at 1.81 Å, 5 Na at 2.28–2.66 Å
O ×2 at 0.3221 0.7295 0.7014; neighbours 1 Mn at 1.85 Å, 5 Na at 2.31–2.59 Å
Volume 124.9 Å³ per formula unit, formation energy -355 kcal/mol

---

Ca2Pd3Ge
Space group R-3m (No. 166), 18 atoms in the conventional cell
Cell: a = 5.595 Å, c = 12.220 Å
Ca ×6 at 0.3333 0.6667 0.5386; neighbours 9 Pd at 2.98–3.21 Å, 4 Ca at 3.13–3.37 Å, 3 Ge at 3.26 Å
Ge ×3 at 0.3333 0.6667 0.1667; neighbours 6 Pd at 2.60 Å, 6 Ca at 3.26 Å
Pd ×9 at 0.1667 0.3333 0.3333; neighbours 2 Ge at 2.60 Å, 4 Pd at 2.80 Å, 6 Ca at 2.98–3.21 Å
Volume 110.4 Å³ per formula unit, formation energy -108 kcal/mol
Same arrangement of atoms: Mg2Ni3Si, Sm2Rh3Ge

---

Sr2MgYSbO6
Space group R3 (No. 146), 33 atoms in the conventional cell
Cell: a = 5.868 Å, c = 18.089 Å
Sr ×3 at 0.6667 0.3333 0.5100; neighbours 6 O at 2.50–2.68 Å
Sr ×3 at 0.3333 0.6667 0.3925; neighbours 6 O at 2.39–2.81 Å
Y ×3 at 0.3333 0.6667 0.6629; neighbours 6 O at 2.22–2.36 Å
Mg ×3 at 0.0000 0.0000 0.3826; neighbours 3 O at 1.93 Å
Sb ×3 at 0.0000 0.0000 0.5485; neighbours 3 O at 1.97 Å
O ×9 at 0.7093 0.7076 0.6029; neighbours 1 Sb at 1.97 Å, 1 Y at 2.36 Å, 2 Sr at 2.68–2.81 Å
O ×9 at 0.7287 0.0801 0.4089; neighbours 1 Mg at 1.93 Å, 1 Y at 2.22 Å, 2 Sr at 2.39–2.50 Å
Volume 179.7 Å³ per formula unit, formation energy -713 kcal/mol

---

Nb5Si3P
Space group P6_3/mcm (No. 193), 18 atoms in the conventional cell
Cell: a = 7.723 Å, c = 5.381 Å
Nb ×4 at 0.3333 0.6667 0.5000; neighbours 8 Nb at 2.69–3.18 Å, 6 Si at 2.72 Å
Nb ×6 at 0.7359 0.0000 0.2500; neighbours 2 P at 2.44 Å, 5 Si at 2.59–2.89 Å, 10 Nb at 3.18–3.53 Å
Si ×6 at 0.4001 0.0000 0.2500; neighbours 9 Nb at 2.59–2.89 Å
P ×2 at 0.0000 0.0000 0.5000; neighbours 6 Nb at 2.44 Å
Volume 139.0 Å³ per formula unit, formation energy -142 kcal/mol
Same arrangement of atoms: Ho5NiPb3, Zr5Sb3As, Cr5BSi3, Ta5BGe3

---

MgCoZn
Space group Imma (No. 74), 12 atoms in the conventional cell
Cell: a = 4.954 Å, b = 5.015 Å, c = 7.056 Å
Mg ×4 at 0.5000 0.2500 0.1171; neighbours 6 Co at 2.87–2.95 Å, 6 Zn at 2.90–2.98 Å, 4 Mg at 3.00–3.11 Å
Zn ×4 at 0.0000 0.5000 0.0000; neighbours 4 Co at 2.49 Å, 2 Zn at 2.51 Å, 6 Mg at 2.90–2.98 Å
Co ×4 at 0.7500 0.7500 0.2500; neighbours 2 Co at 2.48 Å, 4 Zn at 2.49 Å, 6 Mg at 2.87–2.95 Å
Volume 43.8 Å³ per formula unit, formation energy -7 kcal/mol

---

Mg6HfSnO8
Space group Amm2 (No. 38), 32 atoms in the conventional cell
Cell: a = 4.069 Å, b = 4.036 Å, c = 24.775 Å
Hf ×2 at 0.5000 0.5000 0.2718; neighbours 5 O at 2.04–2.15 Å
Mg ×2 at 0.0000 0.0000 0.4590; neighbours 6 O at 2.02–2.17 Å
Mg ×2 at 0.5000 0.5000 0.4644; neighbours 5 O at 2.02–2.04 Å
Mg ×2 at 0.0000 0.5000 0.5492; neighbours 5 O at 2.02–2.25 Å
Mg ×2 at 0.0000 0.5000 0.3750; neighbours 5 O at 2.02–2.08 Å
Mg ×2 at 0.5000 0.0000 0.5473; neighbours 5 O at 2.02–2.20 Å
Mg ×2 at 0.5000 0.0000 0.3666; neighbours 6 O at 2.03–2.28 Å
Sn ×2 at 0.0000 0.0000 0.6683; neighbours 1 O at 2.20 Å
O ×2 at 0.0000 0.0000 0.5468; neighbours 5 Mg at 2.02–2.17 Å
O ×2 at 0.0000 0.0000 0.3767; neighbours 5 Mg at 2.02–2.05 Å
O ×2 at 0.5000 0.5000 0.5462; neighbours 5 Mg at 2.02–2.04 Å
O ×2 at 0.5000 0.5000 0.3584; neighbours 4 Mg at 2.03–2.08 Å, 1 Hf at 2.15 Å
O ×2 at 0.0000 0.5000 0.2573; neighbours 2 Hf at 2.07 Å, 1 Sn at 2.20 Å
O ×2 at 0.0000 0.5000 0.4586; neighbours 6 Mg at 2.02–2.25 Å
O ×2 at 0.5000 0.0000 0.2839; neighbours 2 Hf at 2.04 Å, 1 Mg at 2.05 Å
O ×2 at 0.5000 0.0000 0.4587; neighbours 6 Mg at 2.02–2.28 Å
Volume 203.4 Å³ per formula unit, formation energy -1027 kcal/mol

---

Mg3Bi2Ge3O12
Space group Ia-3d (No. 230), 160 atoms in the conventional cell
Cell: a = 12.557 Å
Mg ×24 at 0.6250 0.0000 0.2500; neighbours 8 O at 2.38–2.41 Å
Ge ×24 at 0.7500 0.1250 0.0000; neighbours 4 O at 1.76 Å
Bi ×16 at 0.2500 0.2500 0.2500; neighbours 6 O at 2.29 Å
O ×96 at 0.5827 0.1846 0.2176; neighbours 1 Ge at 1.76 Å, 1 Bi at 2.29 Å, 2 Mg at 2.38–2.41 Å
Volume 247.5 Å³ per formula unit, formation energy -893 kcal/mol
Same arrangement of atoms: Ag2Zn3Ge3O12, Nd3Tm2Ga3O12, Mg3Ga2Ge3O12, Ca3Bi2Si3O12